# Crystal structures of CsU2F9 (computed, ±7 meV/atom)

a) Cc, 202.3 Å³ per formula unit, relative energy 0 meV/atom; a = 15.240 Å, b = 7.013 Å, c = 8.679 Å, β = 119.3 °
   Cs: 12 F at 2.90–3.85 Å
   U: 8 to 9 F at 2.10–2.43 Å
   F: 1 to 2 U at 2.10–2.43 Å, 1 to 2 Cs at 2.90–3.85 Å

b) P1, 193.8 Å³ per formula unit, relative energy 17 meV/atom; a = 7.246 Å, b = 8.098 Å, c = 8.371 Å, α = 103.0 °, β = 114.8 °, γ = 107.8 °
   Cs: 12 to 14 F at 2.80–3.93 Å
   U: 7 to 9 F at 2.08–2.48 Å
   F: 1 to 2 U at 2.08–2.48 Å, 0 to 2 Cs at 2.80–3.93 Å

* * *

# Crystal structures of CsU2O6

1) P-1, 162.5 Å³ per formula unit, relative energy 0 meV/atom; a = 10.911 Å, b = 10.913 Å, c = 10.921 Å, α = 89.2 °, β = 89.2 °, γ = 89.5 °
   Cs: 12 to 14 O at 3.05–4.03 Å
   U: 6 to 7 O at 1.93–2.44 Å
   O: 2 to 3 U at 1.93–2.44 Å, 1 to 3 Cs at 3.05–4.03 Å
2) P-1, 173.2 Å³ per formula unit, relative energy 20 meV/atom; a = 7.847 Å, b = 7.881 Å, c = 7.883 Å, α = 90.0 °, β = 60.2 °, γ = 60.1 °
   Cs: 18 O at 3.41–4.05 Å
   U: 6 O at 2.02–2.19 Å
   O: 2 U at 2.02–2.19 Å, 3 Cs at 3.41–4.05 Å

* * *

# Crystal structures of CsV2O5 (±5 kJ/mol)

A) Cm, 151.3 Å³ per formula unit, relative energy 84.8 kJ/mol; a = 10.246 Å, b = 5.704 Å, c = 5.179 Å, β = 91.9 °
   Cs (0.525, 0.000, 0.869): 12 O at 3.23–4.04 Å
   V (0.664, 0.500, 0.416): 4 O at 1.62–1.80 Å
   V (0.340, 0.500, 0.394): 4 O at 1.62–1.86 Å
   O (0.745, 0.249, 0.525): 2 V at 1.74–1.86 Å, 2 Cs at 3.24–3.63 Å
   O (0.653, 0.500, 0.104): 1 V at 1.62 Å, 3 Cs at 3.35–4.04 Å
   O (0.325, 0.500, 0.082): 1 V at 1.62 Å, 3 Cs at 3.23–3.71 Å
   O (0.503, 0.500, 0.543): 2 V at 1.80–1.82 Å, 2 Cs at 3.32 Å

B) P2_1/c, 132.2 Å³ per formula unit, relative energy 0.0 kJ/mol; a = 6.908 Å, b = 9.869 Å, c = 7.756 Å, β = 90.9 °
   Cs (0.118, 0.874, 0.220): 13 O at 3.07–4.04 Å
   V (0.621, 0.024, 0.338): 5 O at 1.61–2.00 Å
   V (0.623, 0.795, 0.987): 4 O at 1.63–1.84 Å
   O (0.617, 0.873, 0.185): 2 V at 1.72–1.91 Å, 2 Cs at 3.46 Å
   O (0.838, 0.822, 0.909): 1 V at 1.63 Å, 3 Cs at 3.11–3.18 Å
   O (0.164, 0.924, 0.614): 1 V at 1.61 Å, 3 Cs at 3.07–3.11 Å
   O (0.444, 0.863, 0.860): 2 V at 1.71–1.94 Å, 3 Cs at 3.42–4.04 Å
   O (0.572, 0.886, 0.522): 3 V at 1.84–2.00 Å, 2 Cs at 3.75–3.89 Å

C) Cm, 151.6 Å³ per formula unit, relative energy 84.8 kJ/mol; a = 10.257 Å, b = 5.699 Å, c = 5.191 Å, β = 91.8 °
   Cs (0.474, 0.500, 0.132): 12 O at 3.23–4.06 Å
   V (0.336, 0.000, 0.586): 4 O at 1.62–1.80 Å
   V (0.160, 0.500, 0.607): 4 O at 1.62–1.87 Å
   O (0.256, 0.251, 0.477): 2 V at 1.74–1.87 Å, 2 Cs at 3.23–3.65 Å
   O (0.497, 0.000, 0.458): 2 V at 1.80–1.82 Å, 2 Cs at 3.32 Å
   O (0.348, 0.000, 0.897): 1 V at 1.62 Å, 3 Cs at 3.34–4.06 Å
   O (0.175, 0.500, 0.918): 1 V at 1.62 Å, 3 Cs at 3.23–3.71 Å

* * *

# Crystal structures of CsW3Br7 (±7 kJ/mol)

1) P-31c, 332.5 Å³ per formula unit, energy above the lowest 0.0 kJ/mol
   Cs: 12 to 14 Br at 3.58–4.41 Å
   W: 5 Br at 2.59–2.64 Å, 4 W at 2.61–2.64 Å
   Br: 1 to 3 W at 2.59–2.64 Å, 1 to 2 Cs at 3.58–4.41 Å
2) P31c, 332.4 Å³ per formula unit, energy above the lowest 0.0 kJ/mol
   Cs: 12 to 14 Br at 3.58–4.44 Å
   W: 5 Br at 2.59–2.64 Å, 4 W at 2.61–2.64 Å
   Br: 1 to 3 W at 2.59–2.64 Å, 1 to 2 Cs at 3.58–4.44 Å